# Relaxed crystal structures (computed, from a machine-learned potential, ±1.2 kcal/mol per atom)

### CuH14C2N10Cl2O6
Space group P2_1/c (No. 14), 70 atoms in the conventional cell
Cell: a = 7.811 Å, b = 12.810 Å, c = 7.729 Å, β = 117.47 °
Cu ×2 at 0.0000 0.5000 0.5000
H ×4 at 0.2627 0.4469 0.0722
H ×4 at 0.2755 0.6354 0.6552
H ×4 at 0.0934 0.6832 0.4617
H ×4 at 0.4160 0.5517 0.1871
H ×4 at 0.3480 0.6596 0.3867
H ×4 at 0.4467 0.1975 0.5347
H ×4 at 0.4250 0.2723 0.6812
C ×4 at 0.2194 0.5177 0.2830
N ×4 at 0.1750 0.6175 0.5166
N ×4 at 0.2741 0.5981 0.4069
N ×4 at 0.3009 0.5067 0.1680
N ×4 at 0.0847 0.4548 0.2952
N ×4 at 0.0225 0.3689 0.1809
Cl ×4 at 0.7005 0.6055 0.2201
O ×4 at 0.9089 0.3134 0.2081
O ×4 at 0.0735 0.3483 0.0558
O ×4 at 0.5207 0.2369 0.6544
Volume 343.1 Å³ per formula unit, formation energy −263 kcal/mol

### CuH9C3NCl2O2
Space group P2_1/c (No. 14), 72 atoms in the conventional cell
Cell: a = 9.078 Å, b = 12.413 Å, c = 6.882 Å, β = 98.67 °
Cu ×4 at 0.6341 0.6922 0.6456
H ×4 at 0.4819 0.6155 0.8883
H ×4 at 0.5256 0.5205 0.7599
H ×4 at 0.8859 0.4993 0.1274
H ×4 at 0.0013 0.3912 0.2312
H ×4 at 0.8125 0.3668 0.1285
H ×4 at 0.8259 0.3841 0.6776
H ×4 at 0.7546 0.2992 0.4782
H ×4 at 0.9513 0.3139 0.5449
H ×4 at 0.7829 0.5989 0.3217
C ×4 at 0.8889 0.4244 0.2102
C ×4 at 0.8441 0.3547 0.5345
C ×4 at 0.7826 0.5379 0.4353
N ×4 at 0.8427 0.4451 0.4001
Cl ×4 at 0.4760 0.8321 0.6878
Cl ×4 at 0.7925 0.7944 0.5020
O ×4 at 0.7289 0.5565 0.5902
O ×4 at 0.4909 0.5946 0.7537
Volume 191.7 Å³ per formula unit, formation energy −222 kcal/mol

### CuH18C4N10Cl2O2
Space group P-1 (No. 2), 74 atoms in the conventional cell
Cell: a = 6.568 Å, b = 9.406 Å, c = 12.386 Å, α = 69.67 °, β = 76.55 °, γ = 75.12 °
Cu ×2 at 0.7645 0.0686 0.9389
H ×2 at 0.2485 0.5089 0.8933
H ×2 at 0.4447 0.4100 0.8421
H ×2 at 0.1598 0.6385 0.6508
H ×2 at 0.6263 0.3288 0.4319
H ×2 at 0.6069 0.2912 0.0310
H ×2 at 0.6578 0.9242 0.3135
H ×2 at 0.5471 0.3187 0.2064
H ×2 at 0.5327 0.1569 0.3289
H ×2 at 0.7028 0.6914 0.3372
H ×2 at 0.8247 0.6128 0.2276
H ×2 at 0.7978 0.7721 0.0404
H ×2 at 0.7942 0.3579 0.8387
H ×2 at 0.8022 0.5259 0.6577
H ×2 at 0.8067 0.4568 0.5442
H ×2 at 0.8234 0.2241 0.5660
H ×2 at 0.8083 0.9979 0.5563
H ×2 at 0.8556 0.8336 0.6698
H ×2 at 0.8569 0.8489 0.8406
C ×2 at 0.6347 0.1167 0.1696
C ×2 at 0.7231 0.8444 0.1745
C ×2 at 0.8051 0.2954 0.7050
C ×2 at 0.8358 0.0289 0.7074
N ×2 at 0.6562 0.1745 0.0567
N ×2 at 0.5794 0.2021 0.2422
N ×2 at 0.6705 0.9599 0.2245
N ×2 at 0.7197 0.7011 0.2515
N ×2 at 0.7676 0.8709 0.0621
N ×2 at 0.7875 0.2642 0.8173
N ×2 at 0.8191 0.4353 0.6284
N ×2 at 0.8120 0.1851 0.6546
N ×2 at 0.8639 0.9466 0.6329
N ×2 at 0.8365 0.9659 0.8187
Cl ×2 at 0.6450 0.7949 0.4945
Cl ×2 at 0.0661 0.4135 0.1789
O ×2 at 0.4021 0.4772 0.8905
O ×2 at 0.7582 0.3627 0.4252
Volume 342.4 Å³ per formula unit, formation energy −334 kcal/mol